# Crystal structures of CoAuO2 (calculated, from a machine-learned potential, ±7 meV/atom)

1) R-3m, 43.1 Å³ per formula unit, energy above the lowest 0 meV/atom; a = 2.877 Å, c = 18.042 Å
   Co (0.667, 0.333, 0.833): 6 O at 1.91 Å
   Au (0.000, 0.000, 0.000): 2 O at 2.06 Å
   O (0.000, 0.000, 0.886): 3 Co at 1.91 Å, 1 Au at 2.06 Å
2) P6_3/mmc, 43.1 Å³ per formula unit, energy above the lowest 0 meV/atom; a = 2.877 Å, c = 12.028 Å
   Co (0.000, 0.000, 0.000): 6 O at 1.91 Å
   Au (0.667, 0.333, 0.750): 2 O at 2.06 Å
   O (0.333, 0.667, 0.421): 3 Co at 1.91 Å, 1 Au at 2.06 Å